# Lowest-energy products of mixtures of solids, 0 K (computed)

2 SbF5 + 5 Mg -> 2 Sb + 5 MgF2   -2942 ± 30 kJ/mol
BaSe + RuSe2: no products of lower energy found
Al2Te3 + PdTe2: no products of lower energy found


SbF5 + 5 Cs = Sb + 5 CsF   -14.82 ± 0.2 eV
ReF7 + UF6: no products of lower energy found
SmBr3 + WBr6: no products of lower energy found
CeF4 + CdF2: no products of lower energy found
MoO2 + Np2O5 = MoO3 + 2 NpO2   -1.23 ± 0.17 eV
12 TiI4 + 16 Al = 7 AlI3 + 3 TiAl3 + 9 TiI3   -12.22 ± 0.8 eV
ThS2 + FeS: no products of lower energy found
2 H2O + Np = 2 H2 + NpO2   -4.33 ± 0.4 eV